Relaxed crystal structures (calculated, machine-learned potential, ±1.2 kcal/mol per atom)

### TmRh2Cd
Space group Fm-3m (No. 225), 16 atoms in the conventional cell
Cell: a = 6.498 Å
Tm ×4 at 0.0000 0.0000 0.5000
Cd ×4 at 0.5000 0.0000 0.5000
Rh ×8 at 0.7500 0.7500 0.7500
Volume 68.6 Å³ per formula unit, formation energy -59 kcal/mol
Same arrangement of atoms: ScUTc2, ErHfRu2, TbPd2Sn

---

### YRh2Cd
Space group Fm-3m (No. 225), 16 atoms in the conventional cell
Cell: a = 6.549 Å
Y ×4 at 0.5000 0.5000 0.0000
Cd ×4 at 0.5000 0.0000 0.0000
Rh ×8 at 0.7500 0.7500 0.7500
Volume 70.2 Å³ per formula unit, formation energy -53 kcal/mol
Same arrangement of atoms: TmPd2Cd, PmCu2Zn, MgLaAg2, TbNbRu2

---

### Y10RuCd3
Space group P6_3/mmc (No. 194), 28 atoms in the conventional cell
Cell: a = 9.577 Å, c = 9.789 Å
Y ×2 at 0.0000 0.0000 0.0000
Y ×12 at 0.7903 0.5806 0.9402
Y ×6 at 0.4585 0.9170 0.7500
Cd ×6 at 0.1130 0.2260 0.7500
Ru ×2 at 0.6667 0.3333 0.7500
Volume 388.8 Å³ per formula unit, formation energy -89 kcal/mol
Same arrangement of atoms: Y10NiCd3

---

### Y4RuCd
Space group F-43m (No. 216), 96 atoms in the conventional cell
Cell: a = 13.557 Å
Y ×24 at 0.0000 0.0000 0.1889
Y ×16 at 0.5974 0.5974 0.5974
Y ×24 at 0.0605 0.7500 0.7500
Cd ×16 at 0.1704 0.8296 0.1704
Ru ×16 at 0.1098 0.8902 0.6098
Volume 155.7 Å³ per formula unit, formation energy -41 kcal/mol
Same arrangement of atoms: Ho4PdCd, La4CoCd, Er4RhIn, Nd4PdCd